# UO4 polymorphs (computed, ±3 kJ/mol)

A) C2/m, 89.5 Å³ per formula unit, relative energy 0.0 kJ/mol; a = 10.881 Å, b = 4.316 Å, c = 8.528 Å, β = 116.6 °
   U (0.342, 0.500, 0.188): 7 O at 1.77–2.52 Å
   O (0.210, 0.500, 0.256): 1 U at 1.77 Å
   O (0.994, 0.000, 0.161): 1 U at 1.77 Å
   O (0.000, 0.846, 0.500): 1 O at 1.33 Å, 2 U at 2.52 Å
   O (0.300, 0.000, 0.100): 3 U at 2.24–2.26 Å

B) I4/mmm, 84.9 Å³ per formula unit, relative energy 160.6 kJ/mol; a = 4.543 Å, c = 8.230 Å
   U (0.500, 0.500, 0.500): 6 O at 1.78–2.27 Å
   O (0.500, 0.500, 0.716): 1 U at 1.78 Å
   O (0.500, 0.000, 0.000): 2 U at 2.27 Å

C) I4/mmm, 84.7 Å³ per formula unit, relative energy 160.6 kJ/mol; a = 4.542 Å, c = 8.212 Å
   U (0.000, 0.000, 0.000): 6 O at 1.78–2.27 Å
   O (0.500, 0.500, 0.283): 1 U at 1.78 Å
   O (0.500, 0.000, 0.500): 2 U at 2.27 Å

* * *

# Solid-state reactions, energies at 0 K

UO3 + I2O5 -> UI2O8   -80 ± 18 kJ/mol
OsCl4 + 2 SCl4 -> OsS2Cl12   -28 ± 30 kJ/mol
SrO + 3 BeO -> SrBe3O4   0 ± 13 kJ/mol
AsF5 + SnF2 -> SnAsF7   -82 ± 6 kJ/mol
3 Ga2O3 + 5 CaO -> Ca5Ga6O14   -127 ± 40 kJ/mol
SiS2 + Rb2S -> Rb2SiS3   -193 ± 13 kJ/mol
2 KI + FeI2 -> K2FeI4   10 ± 5 kJ/mol
3 MoO3 + In2O3 -> In2Mo3O12   3 ± 30 kJ/mol

* * *

# Crystal structures (±0.04 eV per atom)

UP4O12
Space group C2/m (No. 12), 68 atoms in the conventional cell
Cell: a = 11.738 Å, b = 12.837 Å, c = 8.274 Å, β = 134.28 °
U ×4; neighbours 8 O at 2.33–2.35 Å
P ×8; neighbours 4 O at 1.48–1.59 Å
P ×8; neighbours 4 O at 1.48–1.59 Å
O ×8; neighbours 1 P at 1.48 Å, 1 U at 2.33 Å
O ×8; neighbours 1 P at 1.48 Å, 1 U at 2.35 Å
O ×4; neighbours 2 P at 1.59 Å
O ×4; neighbours 2 P at 1.58 Å
O ×8; neighbours 1 P at 1.48 Å, 1 U at 2.34 Å
O ×4; neighbours 2 P at 1.57 Å
O ×8; neighbours 1 P at 1.48 Å, 1 U at 2.33 Å
O ×4; neighbours 2 P at 1.59 Å
Volume 223.1 Å³ per formula unit, formation energy -45.95 eV per formula unit

UP4O12
Space group Cm (No. 8), 68 atoms in the conventional cell
Cell: a = 11.738 Å, b = 12.839 Å, c = 8.273 Å, β = 134.28 °
U ×4; neighbours 8 O at 2.33–2.35 Å
P ×4; neighbours 4 O at 1.48–1.59 Å
P ×4; neighbours 4 O at 1.48–1.59 Å
P ×4; neighbours 4 O at 1.48–1.59 Å
P ×4; neighbours 4 O at 1.48–1.59 Å
O ×4; neighbours 1 P at 1.48 Å, 1 U at 2.33 Å
O ×4; neighbours 1 P at 1.48 Å, 1 U at 2.35 Å
O ×2; neighbours 2 P at 1.59 Å
O ×4; neighbours 2 P at 1.58 Å
O ×4; neighbours 1 P at 1.48 Å, 1 U at 2.34 Å
O ×4; neighbours 1 P at 1.48 Å, 1 U at 2.33 Å
O ×4; neighbours 1 P at 1.48 Å, 1 U at 2.35 Å
O ×4; neighbours 2 P at 1.57 Å
O ×4; neighbours 1 P at 1.48 Å, 1 U at 2.33 Å
O ×4; neighbours 1 P at 1.48 Å, 1 U at 2.33 Å
O ×2; neighbours 2 P at 1.59 Å
O ×2; neighbours 2 P at 1.59 Å
O ×4; neighbours 1 P at 1.48 Å, 1 U at 2.33 Å
O ×2; neighbours 2 P at 1.59 Å
Volume 223.1 Å³ per formula unit, formation energy -45.95 eV per formula unit

U2P2O9
Space group Cmce (No. 64), 52 atoms in the conventional cell
Cell: a = 7.071 Å, b = 9.054 Å, c = 12.660 Å
U ×8; neighbours 7 O at 2.08–2.50 Å
P ×8; neighbours 4 O at 1.51–1.55 Å
O ×8; neighbours 1 P at 1.52 Å, 1 U at 2.23 Å
O ×4; neighbours 2 U at 2.08 Å
O ×8; neighbours 1 P at 1.51 Å, 1 U at 2.24 Å
O ×16; neighbours 1 P at 1.55 Å, 2 U at 2.36–2.50 Å
Volume 202.6 Å³ per formula unit, formation energy -40.83 eV per formula unit

* * *

# U2P6O21 polymorphs (±4 kcal/mol)

a) Cc, 424.3 Å³ per formula unit, relative energy 36.2 kcal/mol
   U: 6 to 7 O at 1.77–3.16 Å
   P: 2 to 5 O at 1.46–1.72 Å, 0 to 1 P at 2.23 Å
   O: 0 to 1 O at 1.21–1.56 Å, 0 to 2 P at 1.46–1.72 Å, 0 to 1 U at 1.77–3.16 Å

b) Cc, 434.3 Å³ per formula unit, relative energy 0.0 kcal/mol
   U: 7 to 8 O at 1.77–3.19 Å
   P: 2 to 4 O at 1.45–1.74 Å, 0 to 1 P at 2.30 Å
   O: 0 to 2 P at 1.45–1.74 Å, 0 to 1 U at 1.77–3.19 Å, 0 to 1 O at 1.43–1.47 Å

* * *

# PbU2Se5 polymorphs (±7 meV/atom)

a) Pnma, 198.2 Å³ per formula unit, relative energy 120 meV/atom; a = 12.670 Å, b = 8.088 Å, c = 7.735 Å
   U (0.678, 0.500, 0.518): 8 Se at 2.83–3.08 Å
   Pb (0.509, 0.750, 0.061): 7 Se at 2.82–3.25 Å
   Se (0.382, 0.965, 0.833): 2 Pb at 2.82–2.95 Å, 2 U at 2.83 Å
   Se (0.686, 0.750, 0.818): 1 Pb at 2.93 Å, 4 U at 3.07 Å
   Se (0.500, 0.750, 0.480): 4 U at 3.03 Å, 1 Pb at 3.25 Å
   Se (0.288, 0.750, 0.200): 4 U at 2.98–3.01 Å, 1 Pb at 2.99 Å

b) P2_1/c, 204.2 Å³ per formula unit, relative energy 0 meV/atom; a = 8.573 Å, b = 7.817 Å, c = 12.188 Å, β = 90.3 °
   U (0.000, 0.522, 0.319): 8 Se at 2.88–3.11 Å
   U (0.755, 0.919, 0.506): 8 Se at 2.79–3.77 Å
   Pb (0.530, 0.493, 0.318): 8 Se at 2.86–3.75 Å
   Se (0.951, 0.166, 0.402): 4 U at 2.83–2.99 Å
   Se (0.461, 0.843, 0.589): 2 U at 2.79–2.87 Å, 2 Pb at 2.86–3.13 Å
   Se (0.777, 0.164, 0.683): 3 U at 2.89–3.11 Å, 2 Pb at 2.96–3.75 Å
   Se (0.780, 0.957, 0.000): 3 U at 2.92–2.95 Å, 2 Pb at 3.10–3.47 Å
   Se (0.771, 0.697, 0.781): 4 U at 2.88–3.77 Å, 2 Pb at 3.20–3.22 Å

* * *

# UPb polymorphs (±1.3 kJ/mol)

a) I4_1/amd, 53.9 Å³ per formula unit, relative energy 0.0 kJ/mol
   U: 8 Pb at 3.20–3.47 Å, 8 U at 3.47–4.53 Å
   Pb: 8 U at 3.20–3.47 Å, 4 Pb at 3.47 Å
b) P4/mmm, 53.9 Å³ per formula unit, relative energy 1.7 kJ/mol
   U: 8 Pb at 3.32 Å, 6 U at 3.47–4.47 Å
   Pb: 8 U at 3.32 Å, 4 Pb at 3.47 Å

* * *

# Crystal structure (±4 kJ/mol per atom)

### PbUSe2O8
Space group Pmc2_1 (No. 26), 48 atoms in the conventional cell
Cell: a = 11.943 Å, b = 5.787 Å, c = 11.306 Å
U ×4 at 0.2510 0.0001 0.2252
Pb ×2 at 0.0000 0.0493 0.9776
Pb ×2 at 0.5000 0.4913 0.7766
Se ×2 at 0.5000 0.1447 0.0303
Se ×4 at 0.2338 0.6256 0.9493
Se ×2 at 0.0000 0.4023 0.7162
O ×4 at 0.6064 0.1695 0.1295
O ×4 at 0.8914 0.7470 0.2785
O ×4 at 0.7204 0.2553 0.5754
O ×4 at 0.6561 0.1746 0.8147
O ×4 at 0.8446 0.1703 0.1361
O ×4 at 0.6652 0.6915 0.8482
O ×2 at 0.5000 0.5869 0.4767
O ×2 at 0.0000 0.6849 0.0753
O ×4 at 0.1469 0.8352 0.8917
Volume 195.4 Å³ per formula unit, formation energy -2079 kJ/mol

* * *

# PbU2S5 polymorphs (±5 kJ/mol)

a) P2_1/c, 179.7 Å³ per formula unit, energy above the lowest 0.0 kJ/mol
   U: 8 S at 2.74–2.97 Å
   U: 8 S at 2.66–3.64 Å
   Pb: 8 S at 2.74–3.56 Å
   S: 4 U at 2.71–2.87 Å
   S: 3 U at 2.79–2.83 Å, 2 Pb at 3.00–3.28 Å
   S: 3 U at 2.76–2.97 Å, 2 Pb at 2.90–3.56 Å
   S: 2 U at 2.66–2.74 Å, 2 Pb at 2.74–3.02 Å
   S: 4 U at 2.74–3.64 Å, 2 Pb at 3.07–3.12 Å

b) Pnma, 174.8 Å³ per formula unit, energy above the lowest 115.2 kJ/mol
   U: 8 S at 2.68–2.94 Å
   Pb: 7 S at 2.72–3.11 Å
   S: 2 U at 2.68–2.71 Å, 2 Pb at 2.72–2.83 Å
   S: 1 Pb at 2.81 Å, 4 U at 2.94 Å
   S: 4 U at 2.92 Å, 1 Pb at 3.11 Å
   S: 4 U at 2.85–2.89 Å, 1 Pb at 2.90 Å

* * *

# J2Pd3US6 (Fmmm), J = K, Rb and Cs (±0.04 eV per atom)

- K2Pd3US6: a 9.672 Å, b 13.884 Å, c 16.685 Å, volume per formula unit 280.1 Å³, J–S distance 3.15 Å, energy of formation -13.14 eV per formula unit
- Rb2Pd3US6: a 9.698 Å, b 14.344 Å, c 16.804 Å, volume per formula unit 292.2 Å³, J–S distance 3.24 Å, energy of formation -13.39 eV per formula unit
- Cs2Pd3US6: a 9.736 Å, b 15.022 Å, c 16.907 Å, volume per formula unit 309.1 Å³, J–S distance 3.37 Å, energy of formation -13.77 eV per formula unit

* * *

# Crystal structure (±0.07 eV per atom)

UPd2Sb
Space group Fm-3m (No. 225), 16 atoms in the conventional cell
Cell: a = 6.785 Å
U ×4 at 0.0000 0.5000 0.0000; neighbours 8 Pd at 2.94 Å, 6 Sb at 3.39 Å, 12 U at 4.80 Å
Sb ×4 at 0.5000 0.0000 0.5000; neighbours 8 Pd at 2.94 Å, 6 U at 3.39 Å
Pd ×8 at 0.7500 0.2500 0.7500; neighbours 4 U at 2.94 Å, 4 Sb at 2.94 Å, 6 Pd at 3.39 Å
Volume 78.1 Å³ per formula unit, formation energy -2.54 eV per formula unit
Same arrangement of atoms: PmPt2Cd, PaFe2Ga, YbRh2Pb, TbPd2Pb